Crystal structures (computed, machine-learned potential, ±0.7 kcal/mol per atom)

### SrMg6SnO8
Space group Pmm2 (No. 25), 16 atoms in the conventional cell
Cell: a = 4.288 Å, b = 7.631 Å, c = 6.155 Å
Sr ×1 at 0.5000 0.0000 0.5715; neighbours 6 O at 2.38–3.27 Å
Mg ×1 at 0.0000 0.5000 0.9075; neighbours 5 O at 1.97–2.14 Å
Mg ×1 at 0.5000 0.5000 0.5895; neighbours 5 O at 1.95–2.14 Å
Mg ×2 at 0.0000 0.2764 0.4055; neighbours 5 O at 1.97–2.15 Å
Mg ×2 at 0.5000 0.2784 0.0976; neighbours 5 O at 1.97–2.15 Å
Sn ×1 at 0.0000 0.0000 0.0081; neighbours 5 O at 2.15–2.23 Å
O ×2 at 0.0000 0.2852 0.0856; neighbours 4 Mg at 1.97–2.15 Å, 1 Sn at 2.23 Å
O ×2 at 0.5000 0.2858 0.4177; neighbours 4 Mg at 1.95–2.15 Å, 1 Sr at 2.38 Å
O ×1 at 0.0000 0.0000 0.3690; neighbours 2 Mg at 2.12 Å, 1 Sn at 2.22 Å, 2 Sr at 2.48 Å
O ×1 at 0.0000 0.5000 0.5859; neighbours 5 Mg at 1.98–2.14 Å
O ×1 at 0.5000 0.0000 0.0407; neighbours 2 Mg at 2.15 Å, 2 Sn at 2.15 Å, 2 Sr at 2.89–3.27 Å
O ×1 at 0.5000 0.5000 0.9152; neighbours 5 Mg at 2.01–2.14 Å
Volume 201.4 Å³ per formula unit, formation energy -1008 kcal/mol

---

### SrMg14SnO16
Space group P4mm (No. 99), 32 atoms in the conventional cell
Cell: a = 8.596 Å, c = 4.460 Å
Sr ×1 at 0.5000 0.5000 0.0063; neighbours 6 O at 2.23–2.32 Å
Mg ×2 at 0.0000 0.5000 0.0006; neighbours 6 O at 1.98–2.27 Å
Mg ×4 at 0.0000 0.2555 0.4895; neighbours 6 O at 2.10–2.34 Å
Mg ×4 at 0.5000 0.2408 0.5058; neighbours 6 O at 2.07–2.23 Å
Mg ×4 at 0.2487 0.2487 0.0031; neighbours 6 O at 2.14–2.25 Å
Sn ×1 at 0.0000 0.0000 0.9553; neighbours 6 O at 1.98–2.48 Å
O ×4 at 0.2647 0.0000 0.0147; neighbours 5 Mg at 2.02–2.34 Å, 1 Sn at 2.29 Å
O ×4 at 0.2306 0.5000 0.0057; neighbours 5 Mg at 1.98–2.23 Å, 1 Sr at 2.32 Å
O ×4 at 0.2498 0.2498 0.5071; neighbours 6 Mg at 2.15–2.25 Å
O ×1 at 0.0000 0.0000 0.3998; neighbours 2 Sn at 1.98–2.48 Å, 4 Mg at 2.23 Å
O ×2 at 0.0000 0.5000 0.5086; neighbours 6 Mg at 2.07–2.27 Å
O ×1 at 0.5000 0.5000 0.5062; neighbours 4 Mg at 2.23 Å, 2 Sr at 2.23 Å
Volume 329.5 Å³ per formula unit, formation energy -2077 kcal/mol
Same arrangement of atoms: LiMg14SbO16, NaMg14SbO16

---

### SrMg6SnO8
Space group Pmm2 (No. 25), 16 atoms in the conventional cell
Cell: a = 4.201 Å, b = 8.400 Å, c = 5.387 Å
Sr ×1 at 0.5000 0.0000 0.0897; neighbours 6 O at 2.27–3.02 Å
Mg ×1 at 0.0000 0.5000 0.5294; neighbours 5 O at 2.05–2.21 Å
Mg ×1 at 0.0000 0.0000 0.5668; neighbours 5 O at 1.96–2.22 Å
Mg ×2 at 0.0000 0.2525 0.0215; neighbours 5 O at 2.14–2.18 Å
Mg ×2 at 0.5000 0.2534 0.5504; neighbours 5 O at 2.01–2.22 Å
Sn ×1 at 0.5000 0.5000 0.0170; neighbours 5 O at 2.13–2.25 Å
O ×2 at 0.5000 0.2536 0.9226; neighbours 3 Mg at 2.01–2.17 Å, 1 Sn at 2.13 Å, 1 Sr at 2.31 Å
O ×2 at 0.0000 0.2465 0.4192; neighbours 5 Mg at 2.14–2.22 Å
O ×1 at 0.0000 0.5000 0.9095; neighbours 3 Mg at 2.05–2.16 Å, 2 Sn at 2.18 Å
O ×1 at 0.0000 0.0000 0.9312; neighbours 3 Mg at 1.96–2.18 Å, 2 Sr at 2.27 Å
O ×1 at 0.5000 0.5000 0.6003; neighbours 4 Mg at 2.09–2.14 Å, 1 Sn at 2.25 Å
O ×1 at 0.5000 0.0000 0.5289; neighbours 4 Mg at 2.11–2.13 Å, 2 Sr at 2.37–3.02 Å
Volume 190.1 Å³ per formula unit, formation energy -945 kcal/mol

---

### SrMgSnWO6
Space group F-43m (No. 216), 40 atoms in the conventional cell
Cell: a = 7.877 Å
Sr ×4 at 0.0000 0.0000 0.5000; neighbours 12 O at 2.79 Å
Mg ×4 at 0.2500 0.7500 0.2500; neighbours 6 O at 2.03 Å
Sn ×4 at 0.0000 0.0000 0.0000; neighbours 12 O at 2.79 Å
W ×4 at 0.2500 0.2500 0.2500; neighbours 6 O at 1.91 Å
O ×24 at 0.0077 0.2500 0.2500; neighbours 1 W at 1.91 Å, 1 Mg at 2.03 Å, 2 Sn at 2.79 Å, 2 Sr at 2.79 Å
Volume 122.2 Å³ per formula unit, formation energy -576 kcal/mol
Same arrangement of atoms: NaCaLaFeO6, BaSrTbSeO6, EuCrBiHfO6, NdEuFeZrO6

---

Crystal structure (±0.03 eV/atom)

MgTiSnO4
Space group Cm (No. 8), 14 atoms in the conventional cell
Cell: a = 14.405 Å, b = 3.332 Å, c = 4.138 Å, β = 105.96 °
Mg ×2 at 0.9255 0.5000 0.4174; neighbours 5 O at 1.92–2.11 Å
Ti ×2 at 0.7769 0.5000 0.7368; neighbours 5 O at 1.76–2.38 Å
Sn ×2 at 0.5480 0.5000 0.0350; neighbours 4 O at 2.16–2.42 Å
O ×2 at 0.9963 0.0000 0.4936; neighbours 2 Mg at 1.93 Å, 2 Sn at 2.16–2.22 Å
O ×2 at 0.7875 0.5000 0.3220; neighbours 2 Ti at 1.76–2.38 Å, 1 Mg at 1.92 Å
O ×2 at 0.9217 0.5000 0.9228; neighbours 1 Ti at 2.02 Å, 2 Mg at 2.03–2.11 Å, 2 Sn at 2.42 Å
O ×2 at 0.7209 0.0000 0.7495; neighbours 2 Ti at 1.86 Å
Volume 95.5 Å³ per formula unit, formation energy -2.457 eV/atom